# Mixtures of solids and their lowest-energy products at 0 K (calculated)

ThCl4 + Hg2Cl2: no products of lower energy found
LaBr3 + 2 KBr ⟶ K2LaBr5   -20 ± 6 kJ/mol

# Crystal structures of Th2Co7 (±7 meV/atom)

1) P6_3/mmc, 133.2 Å³ per formula unit, energy above the lowest 0 meV/atom; a = 4.996 Å, c = 24.659 Å
   Th (0.667, 0.333, 0.673): 18 Co at 2.89–3.27 Å, 8 Th at 3.53–5.00 Å
   Th (0.667, 0.333, 0.970): 12 Co at 2.87–3.25 Å, 10 Th at 3.24–5.00 Å
   Co (0.000, 0.000, 0.168): 9 Co at 2.45–2.88 Å, 3 Th at 2.89 Å
   Co (0.332, 0.166, 0.412): 7 Co at 2.45–2.60 Å, 5 Th at 2.87–3.27 Å
   Co (0.167, 0.334, 0.750): 8 Co at 2.48–2.50 Å, 4 Th at 3.13 Å
   Co (0.667, 0.333, 0.168): 9 Co at 2.45–2.88 Å, 3 Th at 2.89 Å
   Co (0.000, 0.000, 0.500): 6 Co at 2.60 Å, 6 Th at 2.98 Å

2) R-3m, 133.3 Å³ per formula unit, energy above the lowest 0 meV/atom; a = 4.996 Å, c = 36.993 Å
   Th (0.667, 0.333, 0.282): 18 Co at 2.89–3.27 Å, 8 Th at 3.53–5.00 Å
   Th (0.667, 0.333, 0.187): 12 Co at 2.87–3.25 Å, 10 Th at 3.25–5.00 Å
   Co (0.333, 0.667, 0.167): 6 Co at 2.60 Å, 6 Th at 2.98 Å
   Co (0.667, 0.333, 0.055): 9 Co at 2.45–2.88 Å, 3 Th at 2.89 Å
   Co (0.333, 0.667, 0.279): 9 Co at 2.45–2.88 Å, 3 Th at 2.89 Å
   Co (0.167, 0.333, 0.333): 8 Co at 2.47–2.50 Å, 4 Th at 3.13 Å
   Co (0.665, 0.832, 0.225): 7 Co at 2.45–2.60 Å, 5 Th at 2.87–3.27 Å

# Relaxed crystal structures (±1.5 kcal/mol per atom)

### Th2CoSi3
Space group Imm2 (No. 44), 12 atoms in the conventional cell
Cell: a = 4.079 Å, b = 4.131 Å, c = 13.887 Å
Th ×2; neighbours 8 Si at 3.03–3.10 Å, 4 Co at 3.15 Å, 8 Th at 4.02–4.13 Å
Th ×2; neighbours 2 Co at 3.02 Å, 10 Si at 3.14–3.22 Å, 8 Th at 4.02–4.13 Å
Co ×2; neighbours 3 Si at 2.25–2.30 Å, 6 Th at 3.02–3.15 Å
Si ×2; neighbours 2 Co at 2.30 Å, 1 Si at 2.39 Å, 6 Th at 3.03–3.14 Å
Si ×2; neighbours 1 Co at 2.25 Å, 2 Si at 2.41 Å, 6 Th at 3.08–3.22 Å
Si ×2; neighbours 3 Si at 2.39–2.41 Å, 6 Th at 3.10–3.14 Å
Volume 117.0 Å³ per formula unit, formation energy -112 kcal/mol

### NaTi2SiO9
Space group Pc (No. 7), 52 atoms in the conventional cell
Cell: a = 7.862 Å, b = 7.754 Å, c = 12.138 Å, β = 92.56 °
Na ×2; neighbours 6 O at 2.41–2.93 Å
Na ×2; neighbours 7 O at 2.41–3.03 Å
Ti ×2; neighbours 6 O at 1.74–2.63 Å
Ti ×2; neighbours 6 O at 1.83–2.16 Å
Ti ×2; neighbours 6 O at 1.83–2.18 Å
Ti ×2; neighbours 6 O at 1.74–2.62 Å
Si ×2; neighbours 4 O at 1.61–1.64 Å
Si ×2; neighbours 4 O at 1.62 Å
O ×2; neighbours 1 Si at 1.61 Å, 1 Ti at 1.88 Å, 1 Na at 2.41 Å
O ×2; neighbours 1 Si at 1.63 Å, 1 Ti at 1.83 Å, 1 Na at 2.54 Å
O ×2; neighbours 1 Si at 1.64 Å, 1 Ti at 1.83 Å, 1 Na at 2.46 Å
O ×2; neighbours 1 Si at 1.61 Å, 1 Ti at 1.88 Å, 1 Na at 2.45 Å
O ×2; neighbours 1 Si at 1.63 Å, 1 Ti at 1.85 Å, 1 Na at 2.46 Å
O ×2; neighbours 1 Si at 1.62 Å, 1 Ti at 1.85 Å, 1 Na at 2.41 Å
O ×2; neighbours 1 Si at 1.62 Å, 1 Ti at 1.85 Å, 1 Na at 2.45 Å
O ×2; neighbours 1 Si at 1.62 Å, 1 Ti at 1.86 Å, 1 Na at 2.44 Å
O ×2; neighbours 1 O at 1.33 Å, 3 Ti at 2.16–2.63 Å
O ×2; neighbours 3 Ti at 1.95–2.04 Å
O ×2; neighbours 3 Ti at 1.94–2.05 Å
O ×2; neighbours 1 O at 1.33 Å, 3 Ti at 2.16–2.62 Å
O ×2; neighbours 2 Ti at 1.74–1.91 Å, 1 Na at 3.03 Å
O ×2; neighbours 2 Ti at 1.74–1.91 Å, 2 Na at 2.93–2.98 Å
O ×2; neighbours 1 O at 1.33 Å, 1 Na at 2.65 Å
O ×2; neighbours 1 O at 1.33 Å, 1 Na at 2.69 Å
O ×2; neighbours 1 O at 1.21 Å
O ×2; neighbours 1 O at 1.21 Å
Volume 184.8 Å³ per formula unit, formation energy -715 kcal/mol

### MgSc2S4
Space group Fdd2 (No. 43), 56 atoms in the conventional cell
Cell: a = 11.963 Å, b = 12.564 Å, c = 7.417 Å
Mg ×8; neighbours 6 S at 2.53–2.66 Å
Sc ×16; neighbours 6 S at 2.51–2.74 Å
S ×16; neighbours 3 Sc at 2.51–2.55 Å, 1 Mg at 2.53 Å
S ×16; neighbours 2 Mg at 2.55–2.66 Å, 3 Sc at 2.55–2.74 Å
Volume 139.3 Å³ per formula unit, formation energy -328 kcal/mol

### BeN2F4
Space group Pna2_1 (No. 33), 56 atoms in the conventional cell
Cell: a = 12.194 Å, b = 4.646 Å, c = 14.186 Å
Be ×4; neighbours 4 F at 1.43–1.65 Å
Be ×4; neighbours 3 F at 1.49–1.52 Å
N ×4; neighbours 1 N at 1.22 Å, 1 F at 1.35 Å
N ×4
N ×4; neighbours 2 F at 1.35 Å
N ×4; neighbours 1 N at 1.22 Å, 1 F at 1.35 Å
F ×4; neighbours 1 Be at 1.43 Å
F ×4; neighbours 2 Be at 1.52–1.62 Å
F ×4; neighbours 1 N at 1.35 Å
F ×4; neighbours 1 N at 1.35 Å
F ×4; neighbours 1 N at 1.35 Å
F ×4; neighbours 2 Be at 1.49–1.58 Å
F ×4; neighbours 1 N at 1.35 Å
F ×4; neighbours 2 Be at 1.52–1.65 Å
Volume 100.5 Å³ per formula unit, formation energy -164 kcal/mol

### Mg2Pd
Space group I4/mmm (No. 139), 6 atoms in the conventional cell
Cell: a = 3.205 Å, c = 10.307 Å
Mg ×4; neighbours 4 Pd at 2.71 Å, 9 Mg at 2.98–3.20 Å
Pd ×2; neighbours 8 Mg at 2.71 Å, 4 Pd at 3.20 Å
Volume 52.9 Å³ per formula unit, formation energy -35 kcal/mol
Same arrangement of atoms: Mg2Rh

### Li9Co5Mn2O16
Space group P1 (No. 1), 32 atoms in the conventional cell
Cell: a = 2.819 Å, b = 4.951 Å, c = 19.345 Å, α = 92.62 °, β = 93.73 °, γ = 105.91 °
Li ×1; neighbours 6 O at 1.98–2.12 Å
Li ×1; neighbours 6 O at 2.05–2.13 Å
Li ×1; neighbours 6 O at 1.99–2.15 Å
Li ×1; neighbours 6 O at 1.99–2.18 Å
Li ×1; neighbours 6 O at 2.05–2.14 Å
Li ×1; neighbours 6 O at 1.95–2.13 Å
Li ×1; neighbours 6 O at 2.00–2.18 Å
Li ×1; neighbours 6 O at 1.97–2.27 Å
Li ×1; neighbours 6 O at 1.97–2.08 Å
Mn ×1; neighbours 6 O at 1.77–2.03 Å, 2 Mn at 2.82 Å
Mn ×1; neighbours 6 O at 1.89–2.10 Å, 2 Mn at 2.82 Å
Co ×1; neighbours 6 O at 1.91–1.92 Å
Co ×1; neighbours 6 O at 1.90–1.93 Å
Co ×1; neighbours 6 O at 1.90–1.94 Å
Co ×1; neighbours 6 O at 1.89–1.93 Å
Co ×1; neighbours 6 O at 1.78–1.97 Å
O ×1; neighbours 1 Co at 1.91 Å, 2 Mn at 1.95 Å, 3 Li at 2.08–2.27 Å
O ×1; neighbours 3 Co at 1.90–1.92 Å, 3 Li at 2.07–2.12 Å
O ×1; neighbours 2 Co at 1.92 Å, 1 Mn at 1.98 Å, 3 Li at 2.07–2.14 Å
O ×1; neighbours 2 Mn at 1.89–2.09 Å, 1 Co at 1.94 Å, 3 Li at 1.99–2.15 Å
O ×1; neighbours 3 Co at 1.91 Å, 3 Li at 2.04–2.14 Å
O ×1; neighbours 3 Co at 1.91–1.97 Å, 3 Li at 2.05–2.13 Å
O ×1; neighbours 2 Co at 1.88 Å, 4 Li at 1.95–2.17 Å
O ×1; neighbours 1 Mn at 1.77 Å, 5 Li at 1.97–2.08 Å
O ×1; neighbours 2 Co at 1.91 Å, 1 Mn at 2.03 Å, 3 Li at 2.05–2.11 Å
O ×1; neighbours 3 Co at 1.91 Å, 3 Li at 2.07–2.13 Å
O ×1; neighbours 2 Mn at 1.89–2.10 Å, 1 Co at 1.93 Å, 3 Li at 1.99–2.18 Å
O ×1; neighbours 2 Co at 1.92 Å, 1 Mn at 1.97 Å, 3 Li at 2.07–2.13 Å
O ×1; neighbours 3 Co at 1.90–1.93 Å, 3 Li at 2.07–2.13 Å
O ×1; neighbours 3 Co at 1.89–1.93 Å, 3 Li at 2.08–2.18 Å
O ×1; neighbours 1 Co at 1.78 Å, 5 Li at 1.98–2.08 Å
O ×1; neighbours 2 Mn at 1.89 Å, 4 Li at 1.98–2.21 Å
Volume 258.5 Å³ per formula unit, formation energy -1380 kcal/mol

### GaV2O5
Space group P1 (No. 1), 24 atoms in the conventional cell
Cell: a = 5.066 Å, b = 7.600 Å, c = 8.039 Å, α = 108.76 °, β = 100.97 °, γ = 108.46 °
V ×1; neighbours 6 O at 1.90–2.06 Å, 2 V at 2.52–2.85 Å
V ×1; neighbours 6 O at 1.85–2.08 Å, 1 V at 2.75 Å
V ×1; neighbours 6 O at 1.88–2.12 Å, 2 V at 2.52–2.82 Å
V ×1; neighbours 6 O at 1.65–2.16 Å, 1 V at 2.85 Å
V ×1; neighbours 6 O at 1.87–2.19 Å, 1 V at 2.82 Å
V ×1; neighbours 6 O at 1.80–2.11 Å, 1 V at 2.75 Å
Ga ×1; neighbours 4 O at 1.80–1.88 Å
Ga ×1; neighbours 4 O at 1.80–1.86 Å
Ga ×1; neighbours 6 O at 1.88–2.17 Å
O ×1; neighbours 2 Ga at 1.88–2.08 Å, 2 V at 2.01–2.13 Å
O ×1; neighbours 4 V at 1.97–2.08 Å
O ×1; neighbours 1 Ga at 1.81 Å, 2 V at 1.90 Å
O ×1; neighbours 2 Ga at 1.80–1.85 Å, 1 V at 1.95 Å
O ×1; neighbours 1 Ga at 1.80 Å, 2 V at 1.85–2.01 Å
O ×1; neighbours 3 V at 1.98–2.06 Å, 1 Ga at 2.17 Å
O ×1; neighbours 1 Ga at 1.96 Å, 3 V at 2.01–2.16 Å
O ×1; neighbours 3 V at 1.87–1.97 Å
O ×1; neighbours 2 V at 1.65–2.06 Å
O ×1; neighbours 2 Ga at 1.80–1.83 Å, 1 V at 2.01 Å
O ×1; neighbours 3 V at 1.88–2.02 Å
O ×1; neighbours 1 Ga at 1.88 Å, 2 V at 1.92–2.00 Å
O ×1; neighbours 2 Ga at 1.86–1.95 Å, 2 V at 2.08–2.19 Å
O ×1; neighbours 3 V at 1.80–2.12 Å
O ×1; neighbours 1 Ga at 1.94 Å, 3 V at 1.97–2.11 Å
Volume 87.6 Å³ per formula unit, formation energy -428 kcal/mol

### CaFe5P5O22
Space group P-1 (No. 2), 66 atoms in the conventional cell
Cell: a = 6.352 Å, b = 7.779 Å, c = 15.593 Å, α = 95.56 °, β = 90.40 °, γ = 100.86 °
Ca ×2; neighbours 7 O at 2.32–2.71 Å
Fe ×2; neighbours 6 O at 1.94–2.14 Å
Fe ×2; neighbours 6 O at 1.88–2.14 Å
Fe ×2; neighbours 6 O at 1.81–2.34 Å
Fe ×2; neighbours 6 O at 1.81–2.27 Å
Fe ×2; neighbours 6 O at 1.90–2.23 Å
P ×2; neighbours 4 O at 1.50–1.56 Å
P ×2; neighbours 4 O at 1.50–1.56 Å
P ×2; neighbours 4 O at 1.50–1.56 Å
P ×2; neighbours 4 O at 1.52–1.55 Å
P ×2; neighbours 4 O at 1.53–1.55 Å
O ×2; neighbours 1 P at 1.56 Å, 2 Fe at 1.99–2.14 Å
O ×2; neighbours 1 P at 1.56 Å, 2 Fe at 1.98–2.11 Å
O ×2; neighbours 1 P at 1.50 Å, 1 Fe at 1.90 Å
O ×2; neighbours 1 P at 1.56 Å, 2 Fe at 2.04–2.14 Å
O ×2; neighbours 1 P at 1.56 Å, 2 Fe at 1.97–2.16 Å
O ×2; neighbours 1 P at 1.55 Å, 2 Fe at 1.95–2.34 Å
O ×2; neighbours 1 P at 1.56 Å, 2 Fe at 1.94–2.27 Å
O ×2; neighbours 1 P at 1.53 Å, 1 Fe at 2.00 Å, 1 Ca at 2.71 Å
O ×2; neighbours 1 P at 1.51 Å, 1 Fe at 1.95 Å
O ×2; neighbours 1 P at 1.53 Å, 1 Fe at 2.00 Å, 1 Ca at 2.32 Å
O ×2; neighbours 2 Fe at 1.81 Å
O ×2; neighbours 1 P at 1.51 Å, 1 Fe at 2.12 Å, 1 Ca at 2.33 Å
O ×2; neighbours 1 P at 1.53 Å, 1 Fe at 1.94 Å, 1 Ca at 2.40 Å
O ×2; neighbours 1 P at 1.55 Å, 2 Fe at 2.09–2.14 Å
O ×2; neighbours 1 P at 1.50 Å, 1 Fe at 1.94 Å
O ×2; neighbours 1 P at 1.50 Å, 1 Fe at 1.88 Å
O ×2; neighbours 1 P at 1.52 Å, 1 Fe at 1.90 Å
O ×2; neighbours 1 P at 1.52 Å, 1 Fe at 1.93 Å
O ×2; neighbours 1 P at 1.55 Å, 1 Fe at 2.05 Å, 1 Ca at 2.37 Å
O ×2; neighbours 1 Fe at 2.23 Å
O ×2; neighbours 1 P at 1.53 Å, 1 Fe at 2.01 Å, 1 Ca at 2.53 Å
O ×2; neighbours 1 P at 1.53 Å, 1 Fe at 2.01 Å, 1 Ca at 2.32 Å
Volume 376.4 Å³ per formula unit, formation energy -1671 kcal/mol